## Relaxed crystal structure (calculated, ±0.05 eV per atom)

### Sn3H6CNO7
Space group P2_1/c (No. 14), 72 atoms in the conventional cell
Cell: a = 11.837 Å, b = 5.549 Å, c = 14.697 Å, β = 119.19 °
Sn ×4 at 0.9280 0.7591 0.4432
Sn ×4 at 0.1939 0.7604 0.1805
Sn ×4 at 0.9156 0.9675 0.1859
H ×4 at 0.3798 0.5291 0.6006
H ×4 at 0.5404 0.9676 0.1770
H ×4 at 0.5168 0.2478 0.9839
H ×4 at 0.4622 0.0398 0.3792
H ×4 at 0.5610 0.2147 0.8008
H ×4 at 0.3700 0.5756 0.0331
C ×4 at 0.4626 0.8313 0.5734
N ×4 at 0.5438 0.3575 0.3585
O ×4 at 0.0930 0.6859 0.7778
O ×4 at 0.9874 0.5559 0.5848
O ×4 at 0.8855 0.5795 0.8063
O ×4 at 0.3673 0.6882 0.2759
O ×4 at 0.8860 0.1024 0.4700
O ×4 at 0.7490 0.8447 0.0725
O ×4 at 0.2278 0.0659 0.1256
Volume 210.7 Å³ per formula unit, formation energy −16.04 eV per formula unit